Relaxed crystal structures (calculated, ±0.03 eV per atom)

### CuMoNS4
Space group I-4 (No. 82), 14 atoms in the conventional cell
Cell: a = 7.710 Å, c = 5.420 Å
Cu ×2 at 0.5000 0.5000 0.0000; neighbours 4 S at 2.27 Å
Mo ×2 at 0.5000 0.5000 0.5000; neighbours 4 S at 2.20 Å
S ×8 at 0.3969 0.7065 0.7399; neighbours 1 Mo at 2.20 Å, 1 Cu at 2.27 Å
N ×2 at 0.5000 0.0000 0.2500
Volume 161.1 Å³ per formula unit, formation energy 3.78 eV per formula unit

### NaCuMoO5
Space group P2_12_12_1 (No. 19), 32 atoms in the conventional cell
Cell: a = 5.513 Å, b = 8.502 Å, c = 9.520 Å
Na ×4 at 0.9910 0.2032 0.1616; neighbours 6 O at 2.37–2.94 Å
Cu ×4 at 0.7521 0.2513 0.4990; neighbours 4 O at 1.82–1.85 Å
Mo ×4 at 0.5317 0.9564 0.3070; neighbours 4 O at 1.73–1.91 Å
O ×4 at 0.5017 0.1490 0.4083; neighbours 2 Cu at 1.84 Å, 1 Mo at 1.91 Å
O ×4 at 0.2505 0.9132 0.2359; neighbours 1 Mo at 1.73 Å, 2 Na at 2.43–2.94 Å
O ×4 at 0.2394 0.5227 0.8275; neighbours 1 Mo at 1.73 Å, 1 Na at 2.37 Å
O ×4 at 0.6222 0.8002 0.4136; neighbours 1 Mo at 1.74 Å, 2 Na at 2.40–2.44 Å
O ×4 at 0.0024 0.1517 0.4104; neighbours 2 Cu at 1.82 Å, 1 Na at 2.41 Å
Volume 111.5 Å³ per formula unit, formation energy −12.31 eV per formula unit

### Na4CuMo3O12
Space group P-1 (No. 2), 80 atoms in the conventional cell
Cell: a = 9.289 Å, b = 10.193 Å, c = 12.928 Å, α = 105.26 °, β = 93.18 °, γ = 106.22 °
Na ×2 at 0.4403 0.4995 0.3750; neighbours 6 O at 2.29–2.40 Å
Na ×2 at 0.4858 0.1360 0.6103; neighbours 5 O at 2.36–3.03 Å
Na ×2 at 0.2281 0.0151 0.2392; neighbours 6 O at 2.29–2.47 Å
Na ×2 at 0.2221 0.5096 0.7365; neighbours 6 O at 2.30–2.45 Å
Na ×2 at 0.0011 0.2522 0.2430; neighbours 7 O at 2.46–2.81 Å
Na ×2 at 0.5145 0.6136 0.1395; neighbours 6 O at 2.40–2.90 Å
Na ×2 at 0.8752 0.5892 0.0324; neighbours 6 O at 2.32–2.37 Å
Na ×1 at 0.0000 0.0000 0.0000; neighbours 6 O at 2.43–2.65 Å
Na ×1 at 0.0000 0.5000 0.5000; neighbours 8 O at 2.49–3.03 Å
Cu ×2 at 0.5348 0.9857 0.1257; neighbours 5 O at 1.93–2.33 Å
Cu ×2 at 0.8587 0.0763 0.5362; neighbours 5 O at 1.93–2.34 Å
Mo ×2 at 0.8080 0.7475 0.5146; neighbours 5 O at 1.74–2.67 Å
Mo ×2 at 0.3891 0.2703 0.0973; neighbours 4 O at 1.75–1.80 Å
Mo ×2 at 0.2305 0.7853 0.9753; neighbours 5 O at 1.75–2.62 Å
Mo ×2 at 0.1676 0.1250 0.7431; neighbours 4 O at 1.74–1.80 Å
Mo ×2 at 0.3809 0.7781 0.6171; neighbours 4 O at 1.74–1.79 Å
Mo ×2 at 0.1661 0.6412 0.2550; neighbours 4 O at 1.74–1.79 Å
O ×2 at 0.7969 0.3172 0.3590; neighbours 1 Mo at 1.76 Å, 3 Na at 2.44–2.60 Å
O ×2 at 0.4988 0.8879 0.7414; neighbours 1 Mo at 1.79 Å, 1 Cu at 1.96 Å, 1 Na at 2.42 Å
O ×2 at 0.1617 0.2993 0.7947; neighbours 1 Mo at 1.74 Å, 3 Na at 2.32–2.90 Å
O ×2 at 0.3605 0.8893 0.5349; neighbours 1 Mo at 1.78 Å, 1 Cu at 2.34 Å, 2 Na at 2.36–2.42 Å
O ×2 at 0.2472 0.6154 0.9199; neighbours 1 Mo at 1.75 Å, 2 Na at 2.30–2.33 Å
O ×2 at 0.3558 0.3773 0.0170; neighbours 1 Mo at 1.76 Å, 3 Na at 2.35–2.50 Å
O ×2 at 0.6749 0.1274 0.8875; neighbours 1 Mo at 1.81 Å, 1 Cu at 1.94 Å, 1 Na at 2.29 Å
O ×2 at 0.3100 0.3562 0.6063; neighbours 1 Mo at 1.75 Å, 2 Na at 2.33 Å
O ×2 at 0.8905 0.4095 0.8842; neighbours 1 Mo at 1.74 Å, 2 Na at 2.32–2.37 Å
O ×2 at 0.3559 0.6397 0.2791; neighbours 1 Mo at 1.78 Å, 3 Na at 2.37–2.40 Å
O ×2 at 0.8405 0.1818 0.6816; neighbours 1 Mo at 1.79 Å, 1 Cu at 1.95 Å, 1 Na at 2.43 Å
O ×2 at 0.7303 0.1123 0.1187; neighbours 1 Mo at 1.79 Å, 1 Cu at 1.93 Å, 1 Na at 2.70 Å
O ×2 at 0.0013 0.7655 0.4965; neighbours 1 Mo at 1.79 Å, 1 Cu at 1.93 Å, 1 Na at 2.72 Å
O ×2 at 0.0385 0.7690 0.9783; neighbours 1 Mo at 1.75 Å, 3 Na at 2.32–2.81 Å
O ×2 at 0.9543 0.4832 0.6917; neighbours 1 Mo at 1.76 Å, 3 Na at 2.45–2.58 Å
O ×2 at 0.6420 0.8685 0.2256; neighbours 1 Mo at 1.77 Å, 1 Cu at 2.33 Å, 2 Na at 2.45–2.49 Å
O ×2 at 0.7863 0.6515 0.6090; neighbours 1 Mo at 1.74 Å, 3 Na at 2.29–3.03 Å
O ×2 at 0.2456 0.0943 0.4261; neighbours 1 Mo at 1.81 Å, 1 Cu at 1.94 Å, 2 Na at 2.32–3.03 Å
O ×2 at 0.4656 0.6553 0.5471; neighbours 1 Mo at 1.74 Å, 2 Na at 2.32–2.40 Å
O ×2 at 0.1200 0.0632 0.5977; neighbours 2 Mo at 1.80–2.67 Å, 1 Cu at 1.99 Å
O ×2 at 0.2179 0.1763 0.1310; neighbours 1 Mo at 1.76 Å, 3 Na at 2.44–2.71 Å
O ×2 at 0.9574 0.9916 0.1998; neighbours 1 Mo at 1.76 Å, 3 Na at 2.47–2.65 Å
O ×2 at 0.4746 0.1442 0.0205; neighbours 2 Mo at 1.80–2.62 Å, 1 Cu at 1.98 Å
O ×2 at 0.4921 0.6092 0.7868; neighbours 1 Mo at 1.75 Å, 3 Na at 2.30–2.67 Å
Volume 280.7 Å³ per formula unit, formation energy −40.12 eV per formula unit

### CuNdMo2O8
Space group Pbca (No. 61), 96 atoms in the conventional cell
Cell: a = 9.791 Å, b = 14.752 Å, c = 10.347 Å
Nd ×8 at 0.2757 0.1045 0.5336; neighbours 8 O at 2.37–2.50 Å
Cu ×8 at 0.1926 0.6904 0.1793; neighbours 3 O at 1.88–2.12 Å
Mo ×8 at 0.8241 0.8474 0.1045; neighbours 4 O at 1.74–1.80 Å
Mo ×8 at 0.5009 0.4427 0.7231; neighbours 4 O at 1.75–1.82 Å
O ×8 at 0.2755 0.5403 0.9217; neighbours 1 Mo at 1.74 Å, 1 Nd at 2.43 Å
O ×8 at 0.0868 0.0267 0.6373; neighbours 1 Mo at 1.75 Å, 1 Nd at 2.43 Å
O ×8 at 0.1143 0.8724 0.8189; neighbours 1 Mo at 1.82 Å, 1 Cu at 1.88 Å, 1 Nd at 2.49 Å
O ×8 at 0.1120 0.0071 0.1651; neighbours 1 Mo at 1.75 Å, 1 Nd at 2.40 Å
O ×8 at 0.5964 0.3734 0.6173; neighbours 1 Mo at 1.77 Å, 1 Nd at 2.37 Å
O ×8 at 0.7727 0.8175 0.2633; neighbours 1 Mo at 1.77 Å, 1 Cu at 2.12 Å, 1 Nd at 2.44 Å
O ×8 at 0.9989 0.3383 0.4119; neighbours 1 Mo at 1.75 Å, 1 Nd at 2.41 Å
O ×8 at 0.7584 0.2724 0.9912; neighbours 1 Mo at 1.80 Å, 1 Cu at 1.91 Å, 1 Nd at 2.50 Å
Volume 186.8 Å³ per formula unit, formation energy −27.14 eV per formula unit

### CuMoO4
Space group Pbca (No. 61), 48 atoms in the conventional cell
Cell: a = 6.437 Å, b = 8.621 Å, c = 12.803 Å
Cu ×8 at 0.8641 0.9599 0.9108; neighbours 5 O at 1.93–2.17 Å
Mo ×8 at 0.1099 0.5539 0.8659; neighbours 4 O at 1.72–1.84 Å
O ×8 at 0.0024 0.7643 0.3769; neighbours 1 Mo at 1.72 Å, 1 Cu at 2.17 Å
O ×8 at 0.6412 0.0443 0.5642; neighbours 1 Mo at 1.84 Å, 2 Cu at 1.95 Å
O ×8 at 0.0699 0.9130 0.5879; neighbours 1 Mo at 1.78 Å, 1 Cu at 1.94 Å
O ×8 at 0.3401 0.0197 0.7339; neighbours 1 Mo at 1.75 Å, 1 Cu at 1.93 Å
Volume 88.8 Å³ per formula unit, formation energy −9.38 eV per formula unit

### CuMo3O11
Space group P2_1/c (No. 14), 60 atoms in the conventional cell
Cell: a = 7.534 Å, b = 8.678 Å, c = 14.671 Å, β = 113.37 °
Cu ×4 at 0.5985 0.0366 0.8244; neighbours 5 O at 1.89–2.18 Å
Mo ×4 at 0.3195 0.1803 0.5867; neighbours 6 O at 1.73–2.22 Å
Mo ×4 at 0.4322 0.1354 0.4003; neighbours 6 O at 1.73–2.28 Å
Mo ×4 at 0.0819 0.8707 0.6057; neighbours 6 O at 1.69–2.29 Å
O ×4 at 0.1219 0.8887 0.9070
O ×4 at 0.6893 0.0755 0.4202; neighbours 3 Mo at 1.91–2.22 Å
O ×4 at 0.1990 0.1435 0.4266; neighbours 3 Mo at 1.94–2.18 Å
O ×4 at 0.5333 0.1187 0.5561; neighbours 3 Mo at 1.91–2.28 Å
O ×4 at 0.9370 0.8770 0.4422; neighbours 3 Mo at 1.87–2.29 Å
O ×4 at 0.3101 0.3811 0.5754; neighbours 1 Mo at 1.75 Å, 1 Cu at 1.91 Å
O ×4 at 0.4801 0.3293 0.3966; neighbours 1 Mo at 1.73 Å, 1 Cu at 2.01 Å
O ×4 at 0.1425 0.6794 0.6171; neighbours 1 Mo at 1.71 Å, 1 Cu at 2.18 Å
O ×4 at 0.4382 0.1545 0.7137; neighbours 1 Mo at 1.73 Å, 1 Cu at 1.89 Å
O ×4 at 0.3321 0.0769 0.2767; neighbours 1 Mo at 1.74 Å, 1 Cu at 2.01 Å
O ×4 at 0.1548 0.9329 0.7242; neighbours 1 Mo at 1.69 Å
Volume 220.1 Å³ per formula unit, formation energy −21.79 eV per formula unit

Relaxed crystal structures (±3 kJ/mol per atom)

### Cu3Mo4O12
Space group Im-3 (No. 204), 38 atoms in the conventional cell
Cell: a = 7.411 Å
Cu ×6 at 0.0000 0.5000 0.0000; neighbours 4 O at 2.00 Å
Mo ×8 at 0.7500 0.2500 0.7500; neighbours 6 O at 1.95 Å
O ×24 at 0.3129 0.5000 0.8056; neighbours 2 Mo at 1.95 Å, 1 Cu at 2.00 Å
Volume 203.5 Å³ per formula unit, formation energy -3008 kJ/mol
Same arrangement of atoms: Cu3Cr4O12, Fe3Ti4O12, Cu3Mn4O12, Co4Cu3O12

---

### Cu4Mo5O17
Space group P-1 (No. 2), 52 atoms in the conventional cell
Cell: a = 6.736 Å, b = 9.486 Å, c = 10.913 Å, α = 105.88 °, β = 91.63 °, γ = 110.38 °
Cu ×2 at 0.7439 0.2811 0.0636; neighbours 4 O at 1.95–2.19 Å
Cu ×2 at 0.0755 0.7784 0.5565; neighbours 4 O at 1.97–2.09 Å
Cu ×2 at 0.6839 0.4511 0.3733; neighbours 4 O at 1.93–2.09 Å
Cu ×2 at 0.2087 0.9022 0.2991; neighbours 4 O at 1.96–2.19 Å
Mo ×2 at 0.3201 0.1900 0.6118; neighbours 6 O at 1.72–2.25 Å
Mo ×2 at 0.7557 0.6222 0.0274; neighbours 6 O at 1.71–2.43 Å
Mo ×2 at 0.7760 0.7916 0.8010; neighbours 6 O at 1.72–2.36 Å
Mo ×2 at 0.7198 0.9618 0.1494; neighbours 6 O at 1.71–2.41 Å
Mo ×2 at 0.2060 0.5575 0.3291; neighbours 6 O at 1.74–2.19 Å
O ×2 at 0.7295 0.0056 0.3275; neighbours 2 Mo at 1.87–2.06 Å, 1 Cu at 2.03 Å
O ×2 at 0.1654 0.3305 0.3465; neighbours 2 Mo at 1.85–2.14 Å, 1 Cu at 2.09 Å
O ×2 at 0.3411 0.7496 0.3044; neighbours 2 Mo at 1.83–2.25 Å, 1 Cu at 1.96 Å
O ×2 at 0.6978 0.7489 0.1779; neighbours 3 Mo at 1.89–2.23 Å
O ×2 at 0.2011 0.6161 0.4992; neighbours 1 Mo at 1.79 Å, 2 Cu at 1.93–1.97 Å
O ×2 at 0.0200 0.6603 0.0667; neighbours 1 Mo at 1.71 Å, 1 Cu at 2.19 Å
O ×2 at 0.6333 0.9015 0.5380; neighbours 1 Mo at 1.72 Å, 1 Cu at 2.11 Å
O ×2 at 0.5459 0.5984 0.3696; neighbours 2 Mo at 1.84–2.19 Å, 1 Cu at 1.94 Å
O ×2 at 0.8608 0.1523 0.1319; neighbours 2 Mo at 1.79–2.36 Å, 1 Cu at 1.95 Å
O ×2 at 0.0601 0.4988 0.7324; neighbours 1 Mo at 1.74 Å, 1 Cu at 2.09 Å
O ×2 at 0.0497 0.1680 0.5871; neighbours 1 Mo at 1.76 Å, 2 Cu at 2.02–2.19 Å
O ×2 at 0.4922 0.2462 0.2329; neighbours 1 Mo at 1.72 Å, 1 Cu at 2.07 Å
O ×2 at 0.9087 0.9876 0.7933; neighbours 2 Mo at 1.79–2.41 Å, 1 Cu at 1.96 Å
O ×2 at 0.5428 0.0813 0.9009; neighbours 1 Mo at 1.71 Å, 1 Cu at 2.19 Å
O ×2 at 0.7438 0.5816 0.8444; neighbours 3 Mo at 1.92–2.11 Å
O ×2 at 0.7849 0.8364 0.9903; neighbours 3 Mo at 1.97–2.12 Å
O ×2 at 0.3822 0.5714 0.9642; neighbours 2 Mo at 1.78–2.43 Å, 1 Cu at 1.95 Å
Volume 311.4 Å³ per formula unit, formation energy -4130 kJ/mol

---

### CuMoO4
Space group P-1 (No. 2), 36 atoms in the conventional cell
Cell: a = 6.295 Å, b = 7.952 Å, c = 9.683 Å, α = 103.31 °, β = 103.31 °, γ = 94.74 °
Cu ×2 at 0.9060 0.8060 0.9934; neighbours 5 O at 1.90–2.26 Å
Cu ×2 at 0.4239 0.5261 0.3347; neighbours 5 O at 1.92–2.29 Å
Cu ×2 at 0.7146 0.2355 0.4344; neighbours 6 O at 1.92–2.44 Å
Mo ×2 at 0.4146 0.8804 0.1091; neighbours 6 O at 1.69–2.46 Å
Mo ×2 at 0.0668 0.5424 0.7728; neighbours 6 O at 1.70–2.48 Å
Mo ×2 at 0.7855 0.8726 0.6521; neighbours 6 O at 1.70–2.44 Å
O ×2 at 0.1828 0.7587 0.9400; neighbours 2 Mo at 1.92–2.02 Å, 1 Cu at 1.97 Å
O ×2 at 0.2095 0.3392 0.2006; neighbours 2 Cu at 1.90–1.92 Å, 2 Mo at 2.08–2.44 Å
O ×2 at 0.8753 0.0309 0.8458; neighbours 2 Mo at 1.93–2.11 Å, 1 Cu at 1.95 Å
O ×2 at 0.5466 0.2836 0.8073; neighbours 1 Mo at 1.69 Å, 1 Cu at 2.29 Å
O ×2 at 0.1023 0.4012 0.8816; neighbours 1 Mo at 1.70 Å, 1 Cu at 2.26 Å
O ×2 at 0.3035 0.5448 0.7050; neighbours 1 Mo at 1.76 Å, 2 Cu at 1.94–2.44 Å
O ×2 at 0.5023 0.0748 0.2721; neighbours 2 Mo at 1.88–2.14 Å, 1 Cu at 1.93 Å
O ×2 at 0.5636 0.7006 0.5219; neighbours 1 Mo at 1.87 Å, 2 Cu at 1.97 Å
O ×2 at 0.7935 0.0212 0.5517; neighbours 1 Mo at 1.70 Å, 1 Cu at 2.28 Å
O ×2 at 0.9708 0.2230 0.3571; neighbours 2 Mo at 1.78–2.48 Å, 1 Cu at 1.93 Å
O ×2 at 0.1491 0.5884 0.3871; neighbours 1 Mo at 1.84 Å, 2 Cu at 1.92–1.98 Å
O ×2 at 0.6383 0.8929 0.0261; neighbours 2 Mo at 1.78–2.46 Å, 1 Cu at 1.94 Å
Volume 75.7 Å³ per formula unit, formation energy -917 kJ/mol